## Average voltages against Li, lowest structures at 0 K (computed, machine-learned potential, ±0.17 V)

Nb2Te4Cl10O: step Nb2Te4Cl10O to LiNb2Te4Cl10O; Li per unit of it 0 to 1; voltage against Li metal 2.84 V.

* * *

## Crystal structures (±0.03 eV per atom)

Nb2SiTe4
Space group P-1 (No. 2), 14 atoms in the conventional cell
Cell: a = 6.321 Å, b = 7.409 Å, c = 7.858 Å, α = 74.69 °, β = 89.99 °, γ = 82.77 °
Nb ×2 at 0.8964 0.4998 0.6625; neighbours 2 Si at 2.73–2.81 Å, 6 Te at 2.82–2.94 Å, 3 Nb at 2.87–3.45 Å
Nb ×2 at 0.6035 0.5007 0.1622; neighbours 2 Si at 2.73–2.81 Å, 6 Te at 2.82–2.94 Å, 3 Nb at 2.87–3.45 Å
Si ×1 at 0.5000 0.5000 0.5000; neighbours 4 Te at 2.70 Å, 4 Nb at 2.73–2.81 Å
Si ×1 at 0.0000 0.5000 0.0000; neighbours 4 Te at 2.70 Å, 4 Nb at 2.73–2.81 Å
Te ×2 at 0.2626 0.2343 0.6741; neighbours 1 Si at 2.71 Å, 3 Nb at 2.82–2.94 Å, 1 Te at 3.30 Å
Te ×2 at 0.1847 0.7650 0.5426; neighbours 1 Si at 2.70 Å, 3 Nb at 2.82–2.94 Å, 1 Te at 3.30 Å
Te ×2 at 0.3162 0.2345 0.1752; neighbours 1 Si at 2.71 Å, 3 Nb at 2.82–2.94 Å, 1 Te at 3.30 Å
Te ×2 at 0.2369 0.7658 0.0422; neighbours 1 Si at 2.70 Å, 3 Nb at 2.82–2.94 Å, 1 Te at 3.30 Å
Volume 176.0 Å³ per formula unit, formation energy −4.00 eV per formula unit

Nb3SiTe6
Space group Pnma (No. 62), 40 atoms in the conventional cell
Cell: a = 6.327 Å, b = 13.938 Å, c = 11.498 Å
Nb ×4 at 0.1661 0.7500 0.3355; neighbours 6 Te at 2.78–2.86 Å, 1 Si at 2.81 Å, 5 Nb at 3.34–3.72 Å
Nb ×4 at 0.6953 0.7500 0.4664; neighbours 1 Si at 2.71 Å, 6 Te at 2.73–2.94 Å, 4 Nb at 2.92–3.67 Å
Nb ×4 at 0.9690 0.7500 0.8123; neighbours 2 Si at 2.81 Å, 6 Te at 2.81–2.93 Å, 3 Nb at 2.92–3.47 Å
Si ×4 at 0.0746 0.7500 0.5750; neighbours 4 Te at 2.68–2.72 Å, 4 Nb at 2.71–2.81 Å
Te ×8 at 0.8473 0.8867 0.3178; neighbours 3 Nb at 2.73–2.84 Å
Te ×8 at 0.7971 0.8837 0.6557; neighbours 1 Si at 2.72 Å, 3 Nb at 2.81–2.94 Å
Te ×8 at 0.3531 0.8800 0.4981; neighbours 1 Si at 2.68 Å, 3 Nb at 2.85–2.93 Å
Volume 253.5 Å³ per formula unit, formation energy −5.70 eV per formula unit

Nb2SiTe4
Space group P-1 (No. 2), 14 atoms in the conventional cell
Cell: a = 7.042 Å, b = 7.531 Å, c = 7.730 Å, α = 92.84 °, β = 107.92 °, γ = 112.75 °
Nb ×2 at 0.5846 0.7961 0.8543; neighbours 2 Si at 2.55–3.21 Å, 6 Te at 2.80–3.09 Å, 2 Nb at 3.04–3.19 Å
Nb ×2 at 0.6984 0.9823 0.2731; neighbours 2 Si at 2.58–3.40 Å, 6 Te at 2.80–2.94 Å, 2 Nb at 3.04–3.19 Å
Si ×1 at 0.0000 0.0000 0.0000; neighbours 4 Nb at 2.55–3.40 Å, 4 Te at 2.83–2.85 Å
Si ×1 at 0.5000 0.0000 0.5000; neighbours 4 Te at 2.57–2.92 Å, 4 Nb at 2.58–3.21 Å
Te ×2 at 0.8235 0.8372 0.6170; neighbours 3 Nb at 2.80–2.94 Å, 2 Si at 2.83–2.92 Å
Te ×2 at 0.2665 0.7923 0.0184; neighbours 4 Nb at 2.80–2.90 Å, 1 Si at 2.85 Å
Te ×2 at 0.7834 0.3391 0.4957; neighbours 1 Si at 2.57 Å, 2 Nb at 2.86–2.91 Å, 1 Te at 3.05 Å
Te ×2 at 0.7259 0.6315 0.1613; neighbours 3 Nb at 2.82–3.09 Å, 1 Te at 3.17 Å
Volume 176.5 Å³ per formula unit, formation energy −1.88 eV per formula unit

* * *

## Crystal structures (±0.07 eV per atom)

### KNb6Te8
Space group P-3 (No. 147), 15 atoms in the conventional cell
Cell: a = 10.705 Å, c = 3.662 Å
K ×1 at 0.0000 0.0000 0.5000
Nb ×6 at 0.1009 0.6125 0.2517
Te ×6 at 0.2726 0.9352 0.2463
Te ×2 at 0.6667 0.3333 0.2493
Volume 363.4 Å³ per formula unit, formation energy -9.91 eV per formula unit

---

### Sr14Al8Ge3
Space group R-3 (No. 148), 150 atoms in the conventional cell
Cell: a = 11.898 Å, c = 39.903 Å
Sr ×18 at 0.5079 0.0028 0.6967
Sr ×18 at 0.8781 0.7843 0.7100
Sr ×18 at 0.3596 0.9891 0.7854
Sr ×18 at 0.0618 0.3764 0.8821
Sr ×6 at 0.0000 0.0000 0.9098
Sr ×3 at 0.6667 0.3333 0.8333
Sr ×3 at 0.3333 0.6667 0.6667
Al ×18 at 0.8159 0.3917 0.9185
Al ×18 at 0.4564 0.8038 0.8341
Al ×6 at 0.6667 0.3333 0.9748
Al ×6 at 0.0000 0.0000 0.7766
Ge ×18 at 0.1459 0.2797 0.9495
Volume 815.3 Å³ per formula unit, formation energy -9.31 eV per formula unit

---

### TbMn2
Space group P6_3/mmc (No. 194), 12 atoms in the conventional cell
Cell: a = 5.458 Å, c = 8.644 Å
Tb ×4 at 0.3333 0.6667 0.4378
Mn ×2 at 0.0000 0.0000 0.5000
Mn ×6 at 0.8333 0.1667 0.2500
Volume 55.8 Å³ per formula unit, formation energy -0.04 eV per formula unit

---

### AgCuGeSe3
Space group Cc (No. 9), 24 atoms in the conventional cell
Cell: a = 6.951 Å, b = 12.165 Å, c = 6.966 Å, β = 110.47 °
Cu ×4 at 0.1041 0.0893 0.8478
Ag ×4 at 0.1050 0.2523 0.3674
Ge ×4 at 0.1326 0.4178 0.8831
Se ×4 at 0.5077 0.2438 0.4690
Se ×4 at 0.4882 0.4306 0.9838
Se ×4 at 0.4808 0.0705 0.0059
Volume 138.0 Å³ per formula unit, formation energy -1.74 eV per formula unit

---

### CoPb2TeO4
Space group C2 (No. 5), 16 atoms in the conventional cell
Cell: a = 11.060 Å, b = 5.426 Å, c = 5.049 Å, β = 114.35 °
Co ×2 at 0.0000 0.9943 0.0000
Te ×2 at 0.5000 0.9942 0.5000
Pb ×4 at 0.2370 0.9893 0.7384
O ×4 at 0.4251 0.7371 0.1955
O ×4 at 0.1368 0.7802 0.9799
Volume 138.0 Å³ per formula unit, formation energy -7.57 eV per formula unit

---

### Y2Co12As7
Space group P-6 (No. 174), 21 atoms in the conventional cell
Cell: a = 9.328 Å, c = 3.716 Å
Y ×1 at 0.6667 0.3333 0.0000
Y ×1 at 0.0000 0.0000 0.5000
Co ×3 at 0.7678 0.0435 0.0000
Co ×3 at 0.5578 0.7911 0.5000
Co ×3 at 0.4546 0.9442 0.0000
Co ×3 at 0.3852 0.0989 0.5000
As ×1 at 0.3333 0.6667 0.0000
As ×3 at 0.6258 0.0730 0.5000
As ×3 at 0.7418 0.7839 0.0000
Volume 280.0 Å³ per formula unit, formation energy -11.46 eV per formula unit

---

### PuRu2Si2
Space group I4/mmm (No. 139), 10 atoms in the conventional cell
Cell: a = 4.138 Å, c = 9.613 Å
Pu ×2 at 0.0000 0.0000 0.0000
Si ×4 at 0.0000 0.0000 0.6304
Ru ×4 at 0.0000 0.5000 0.7500
Volume 82.3 Å³ per formula unit, formation energy -3.92 eV per formula unit

---

### TiO2
Space group Fm-3m (No. 225), 12 atoms in the conventional cell
Cell: a = 4.774 Å
Ti ×4 at 0.5000 0.0000 0.0000
O ×8 at 0.2500 0.7500 0.7500
Volume 27.2 Å³ per formula unit, formation energy -9.03 eV per formula unit

* * *

## MgNb2Te4Cl10O polymorphs (±7 meV/atom)

A) P1, 492.4 Å³ per formula unit, energy above the lowest 3 meV/atom; a = 6.720 Å, b = 8.580 Å, c = 8.987 Å, α = 82.5 °, β = 86.5 °, γ = 73.5 °
   Mg: 1 O at 2.23 Å, 5 Cl at 2.38–2.50 Å
   Nb: 1 O at 1.85–2.04 Å, 5 Cl at 2.27–2.59 Å
   Te: 2 Te at 2.72 Å
   Cl: 1 Nb at 2.27–2.59 Å, 0 to 1 Mg at 2.38–2.50 Å
   O: 2 Nb at 1.85–2.04 Å, 1 Mg at 2.23 Å

B) P1, 475.8 Å³ per formula unit, energy above the lowest 0 meV/atom; a = 6.175 Å, b = 8.897 Å, c = 9.311 Å, α = 78.0 °, β = 82.4 °, γ = 72.5 °
   Mg: 5 Cl at 2.40–2.53 Å, 1 Te at 3.27 Å
   Nb: 1 O at 1.77–2.06 Å, 5 Cl at 2.28–2.64 Å
   Te: 2 Te at 2.72–2.75 Å, 0 to 1 Mg at 3.27 Å
   Cl: 0 to 1 Mg at 2.40–2.53 Å, 1 Nb at 2.28–2.64 Å
   O: 2 Nb at 1.77–2.06 Å

C) P1, 481.6 Å³ per formula unit, energy above the lowest 8 meV/atom; a = 6.295 Å, b = 8.964 Å, c = 9.116 Å, α = 78.4 °, β = 73.6 °, γ = 82.2 °
   Mg: 4 Cl at 2.36–2.50 Å, 2 Te at 3.12–3.15 Å
   Nb: 1 O at 1.79–2.01 Å, 5 Cl at 2.27–2.67 Å
   Te: 2 Te at 2.73–2.78 Å, 0 to 1 Mg at 3.12–3.15 Å
   Cl: 0 to 1 Mg at 2.36–2.50 Å, 1 Nb at 2.27–2.67 Å
   O: 2 Nb at 1.79–2.01 Å

D) P1, 504.6 Å³ per formula unit, energy above the lowest 38 meV/atom; a = 6.361 Å, b = 9.067 Å, c = 9.279 Å, α = 79.6 °, β = 83.4 °, γ = 73.9 °
   Mg: 1 O at 2.20 Å, 4 Cl at 2.42–2.56 Å, 1 Te at 2.86 Å
   Nb: 1 O at 1.93–1.95 Å, 5 Cl at 2.27–2.55 Å
   Te: 2 Te at 2.76 Å, 0 to 1 Mg at 2.86 Å
   Cl: 1 Nb at 2.27–2.55 Å, 0 to 1 Mg at 2.42–2.56 Å
   O: 2 Nb at 1.93–1.95 Å, 1 Mg at 2.20 Å

* * *

## LiNbTe3O12 polymorphs

A) P1, 190.9 Å³ per formula unit, relative energy 6 meV/atom; a = 7.260 Å, b = 7.263 Å, c = 7.266 Å, α = 87.1 °, β = 87.3 °, γ = 87.2 °
   Li: 6 O at 1.90–2.31 Å
   Nb: 6 O at 1.92–2.00 Å
   Te: 6 O at 1.85–1.98 Å
   O: 1 to 2 Te at 1.85–1.98 Å, 0 to 1 Nb at 1.92–2.00 Å, 0 to 1 Li at 1.90–2.31 Å

B) P2, 209.2 Å³ per formula unit, relative energy 29 meV/atom; a = 4.802 Å, b = 8.517 Å, c = 5.115 Å, β = 90.1 °
   Li: 6 O at 2.06–2.18 Å
   Nb: 6 O at 1.91–2.11 Å
   Te: 6 O at 1.86–1.99 Å
   O: 1 to 2 Te at 1.86–1.99 Å, 0 to 1 Nb at 1.91–2.11 Å, 0 to 1 Li at 2.06–2.18 Å

C) P1, 190.8 Å³ per formula unit, relative energy 0 meV/atom; a = 4.997 Å, b = 5.263 Å, c = 7.271 Å, α = 93.8 °, β = 90.0 °, γ = 90.1 °
   Li: 6 O at 1.93–2.21 Å
   Nb: 6 O at 1.90–2.02 Å
   Te: 6 O at 1.85–1.99 Å
   O: 1 to 2 Te at 1.85–1.99 Å, 0 to 1 Nb at 1.90–2.02 Å, 0 to 1 Li at 1.93–2.21 Å

* * *

## Crystal structures (±0.03 eV/atom)

MgNb2Te4Cl10O
Space group P1 (No. 1), 18 atoms in the conventional cell
Cell: a = 7.139 Å, b = 8.246 Å, c = 8.551 Å, α = 83.80 °, β = 87.55 °, γ = 75.13 °
Mg ×1 at 0.4278 0.1784 0.8378; neighbours 4 Cl at 2.42–2.67 Å, 2 Te at 2.98–3.02 Å
Nb ×1 at 0.5134 0.6528 0.6307; neighbours 1 O at 1.79 Å, 5 Cl at 2.30–2.62 Å
Nb ×1 at 0.4995 0.3490 0.3393; neighbours 1 O at 1.95 Å, 5 Cl at 2.32–2.53 Å
Te ×1 at 0.1706 0.8971 0.1706; neighbours 2 Te at 2.70–2.76 Å
Te ×1 at 0.0433 0.2121 0.0093; neighbours 2 Te at 2.74 Å, 1 Mg at 3.02 Å
Te ×1 at 0.9106 0.7908 0.0143; neighbours 2 Te at 2.70–2.75 Å
Te ×1 at 0.8581 0.0751 0.8032; neighbours 2 Te at 2.74 Å, 1 Mg at 2.98 Å
Cl ×1 at 0.4897 0.1428 0.1470; neighbours 1 Nb at 2.50 Å, 1 Mg at 2.67 Å
Cl ×1 at 0.3682 0.4805 0.8423; neighbours 1 Mg at 2.42 Å, 1 Nb at 2.53 Å
Cl ×1 at 0.8058 0.1861 0.4103; neighbours 1 Nb at 2.32 Å
Cl ×1 at 0.1706 0.4884 0.2812; neighbours 1 Nb at 2.38 Å
Cl ×1 at 0.6178 0.5240 0.1505; neighbours 1 Nb at 2.33 Å
Cl ×1 at 0.3514 0.1893 0.5599; neighbours 1 Mg at 2.45 Å, 1 Nb at 2.53 Å
Cl ×1 at 0.8179 0.5028 0.7447; neighbours 1 Nb at 2.40 Å
Cl ×1 at 0.6675 0.8162 0.4637; neighbours 1 Nb at 2.30 Å
Cl ×1 at 0.1971 0.8001 0.5782; neighbours 1 Nb at 2.31 Å
Cl ×1 at 0.4953 0.8620 0.8436; neighbours 1 Mg at 2.52 Å, 1 Nb at 2.62 Å
O ×1 at 0.5123 0.5025 0.4949; neighbours 2 Nb at 1.79–1.95 Å
Volume 483.6 Å³ per formula unit, formation energy -1.227 eV/atom

---

MgNb2Te4Cl10O
Space group P1 (No. 1), 18 atoms in the conventional cell
Cell: a = 6.361 Å, b = 9.067 Å, c = 9.279 Å, α = 79.55 °, β = 83.42 °, γ = 73.93 °
Mg ×1 at 0.3686 0.7036 0.3287; neighbours 1 O at 2.20 Å, 4 Cl at 2.42–2.56 Å, 1 Te at 2.86 Å
Nb ×1 at 0.5264 0.6204 0.6473; neighbours 1 O at 1.93 Å, 5 Cl at 2.27–2.55 Å
Nb ×1 at 0.5052 0.3420 0.3854; neighbours 1 O at 1.95 Å, 5 Cl at 2.28–2.51 Å
Te ×1 at 0.0346 0.9565 0.1951; neighbours 2 Te at 2.76 Å, 1 Mg at 2.86 Å
Te ×1 at 0.1642 0.1509 0.9574; neighbours 2 Te at 2.76 Å
Te ×1 at 0.9179 0.8063 0.9961; neighbours 2 Te at 2.76 Å
Te ×1 at 0.8279 0.0969 0.8273; neighbours 2 Te at 2.76 Å
Cl ×1 at 0.4814 0.1914 0.2144; neighbours 1 Nb at 2.32 Å
Cl ×1 at 0.3731 0.4804 0.8375; neighbours 1 Nb at 2.27 Å
Cl ×1 at 0.8636 0.2226 0.4250; neighbours 1 Nb at 2.28 Å
Cl ×1 at 0.1423 0.5176 0.3216; neighbours 1 Nb at 2.48 Å, 1 Mg at 2.51 Å
Cl ×1 at 0.6203 0.5279 0.1768; neighbours 1 Mg at 2.44 Å, 1 Nb at 2.51 Å
Cl ×1 at 0.3555 0.2000 0.5779; neighbours 1 Nb at 2.28 Å
Cl ×1 at 0.8821 0.4837 0.6837; neighbours 1 Nb at 2.29 Å
Cl ×1 at 0.6453 0.7924 0.4212; neighbours 1 Mg at 2.42 Å, 1 Nb at 2.55 Å
Cl ×1 at 0.1626 0.7780 0.5693; neighbours 1 Nb at 2.47 Å, 1 Mg at 2.56 Å
Cl ×1 at 0.5335 0.8173 0.7736; neighbours 1 Nb at 2.32 Å
O ×1 at 0.5029 0.5049 0.4975; neighbours 2 Nb at 1.93–1.95 Å, 1 Mg at 2.20 Å
Volume 504.6 Å³ per formula unit, formation energy -1.223 eV/atom

---

MgNb2Te4Cl10O
Space group P1 (No. 1), 18 atoms in the conventional cell
Cell: a = 6.295 Å, b = 8.964 Å, c = 9.116 Å, α = 78.36 °, β = 73.58 °, γ = 82.23 °
Mg ×1 at 0.3576 0.0233 0.6384; neighbours 4 Cl at 2.36–2.50 Å, 2 Te at 3.12–3.15 Å
Nb ×1 at 0.5157 0.3661 0.3405; neighbours 1 O at 2.01 Å, 5 Cl at 2.27–2.55 Å
Nb ×1 at 0.5008 0.6111 0.6370; neighbours 1 O at 1.79 Å, 5 Cl at 2.30–2.67 Å
Te ×1 at 0.8249 0.8226 0.1033; neighbours 2 Te at 2.73 Å
Te ×1 at 0.8644 0.0316 0.8355; neighbours 2 Te at 2.73–2.78 Å, 1 Mg at 3.12 Å
Te ×1 at 0.1208 0.9687 0.1801; neighbours 2 Te at 2.73 Å
Te ×1 at 0.1430 0.1915 0.9237; neighbours 2 Te at 2.73–2.78 Å, 1 Mg at 3.15 Å
Cl ×1 at 0.5019 0.8194 0.8084; neighbours 1 Mg at 2.40 Å, 1 Nb at 2.67 Å
Cl ×1 at 0.6873 0.1405 0.5017; neighbours 1 Mg at 2.36 Å, 1 Nb at 2.55 Å
Cl ×1 at 0.1372 0.5902 0.7887; neighbours 1 Nb at 2.33 Å
Cl ×1 at 0.8442 0.7011 0.4860; neighbours 1 Nb at 2.36 Å
Cl ×1 at 0.3357 0.8447 0.4844; neighbours 1 Mg at 2.37 Å, 1 Nb at 2.54 Å
Cl ×1 at 0.6511 0.4360 0.8098; neighbours 1 Nb at 2.30 Å
Cl ×1 at 0.1689 0.2645 0.5253; neighbours 1 Mg at 2.50 Å, 1 Nb at 2.50 Å
Cl ×1 at 0.3443 0.5713 0.2058; neighbours 1 Nb at 2.31 Å
Cl ×1 at 0.8729 0.4187 0.2219; neighbours 1 Nb at 2.27 Å
Cl ×1 at 0.4804 0.2016 0.1752; neighbours 1 Nb at 2.38 Å
O ×1 at 0.4917 0.4900 0.5059; neighbours 2 Nb at 1.79–2.01 Å
Volume 481.6 Å³ per formula unit, formation energy -1.253 eV/atom